Polymorphs of Li2FeP2S6 (computed, from a machine-learned potential, ±7 meV/atom)

A) P312, 201.2 Å³ per formula unit, energy above the lowest 0 meV/atom
   Li: 6 S at 2.64 Å
   Li: 6 S at 2.60 Å
   Fe: 6 S at 2.53 Å
   P: 3 S at 2.02 Å, 1 P at 2.20 Å
   S: 1 P at 2.02 Å, 1 Fe at 2.53 Å, 2 Li at 2.60–2.64 Å
B) C2, 201.4 Å³ per formula unit, energy above the lowest 0 meV/atom
   Li: 6 S at 2.59–2.61 Å
   Li: 6 S at 2.63 Å
   Fe: 6 S at 2.50–2.56 Å
   P: 3 S at 2.02 Å, 1 P at 2.20 Å
   S: 1 P at 2.02 Å, 1 Fe at 2.56 Å, 2 Li at 2.59–2.63 Å
   S: 1 P at 2.02 Å, 1 Fe at 2.54 Å, 2 Li at 2.61–2.64 Å
   S: 1 P at 2.03 Å, 1 Fe at 2.50 Å, 2 Li at 2.60–2.64 Å